# Crystal structure (calculated, machine-learned potential, ±3 kJ/mol per atom)

CsNaTe
Space group P4/nmm (No. 129), 6 atoms in the conventional cell, origin choice 2
Cell: a = 5.246 Å, c = 8.474 Å
Cs ×2 at 0.7500 0.7500 0.6552; neighbours 6 Te at 3.84–4.63 Å, 4 Na at 3.93 Å, 8 Cs at 4.55–5.25 Å
Na ×2 at 0.7500 0.2500 0.0000; neighbours 4 Te at 3.13 Å, 4 Na at 3.71 Å, 4 Cs at 3.93 Å
Te ×2 at 0.7500 0.7500 0.2021; neighbours 4 Na at 3.13 Å, 6 Cs at 3.84–4.63 Å
Volume 116.6 Å³ per formula unit, formation energy -355 kJ/mol
Same arrangement of atoms: HoFeSi, YbFeSi, SmFeSi, SmCoP